## Bond lengths by coordination number (computed, from a machine-learned potential)

| bond | neighbours | average length, median (Å) | average length, middle 80% (Å) | crystals | example |
| --- | --- | --- | --- | --- | --- |
| Eu–I | 7 | 3.31 | 3.30–3.34 | 6 | EuI2 |